# BaAO3 in Pm-3m (No. 221): A = Ta, W, Ir and Au (calculated, ±0.03 eV/atom)

compound  a (Å)  A–O distance (Å)  formation energy from the elements (eV/atom)
BaTaO3    4.078  2.04              -3.178
BaWO3     4.032  2.02              -2.601
BaIrO3    4.011  2.01              -1.723
BaAuO3    4.112  2.06              -1.207